Crystal structures (calculated, ±3 kJ/mol per atom)

Na14Ca4Ga4Si5S7O48
Space group P1 (No. 1), 246 atoms in the conventional cell
Cell: a = 8.795 Å, b = 15.962 Å, c = 21.550 Å, α = 88.24 °, β = 89.95 °, γ = 89.77 °
Na: neighbours 5 to 9 O at 2.18–3.05 Å
Ca: neighbours 7 to 8 O at 2.19–2.93 Å
Ga: neighbours 4 to 6 O at 1.77–2.30 Å
Si: neighbours 4 O at 1.59–1.68 Å
S: neighbours 4 O at 1.44–1.52 Å
O: neighbours 0 to 1 Si at 1.59–1.68 Å, 0 to 4 Na at 2.18–3.05 Å, 0 to 2 Ca at 2.19–2.93 Å, 0 to 1 S at 1.44–1.52 Å, 0 to 1 Ga at 1.77–2.30 Å
Volume 1007.9 Å³ per formula unit, formation energy -18706 kJ/mol

---

KPb2Cl5
Space group Pna2_1 (No. 33), 32 atoms in the conventional cell
Cell: a = 12.311 Å, b = 7.938 Å, c = 8.721 Å
K ×4 at 0.6724 0.0328 0.5062; neighbours 9 Cl at 3.06–3.96 Å
Pb ×4 at 0.6804 0.0046 0.0217; neighbours 7 Cl at 2.72–3.35 Å
Pb ×4 at 0.9976 0.0821 0.2465; neighbours 7 Cl at 2.87–2.99 Å
Cl ×4 at 0.5046 0.0416 0.2434; neighbours 3 Pb at 2.92–3.35 Å, 2 K at 3.06–3.09 Å
Cl ×4 at 0.1910 0.1462 0.7345; neighbours 2 Pb at 2.72–2.95 Å, 2 K at 3.23 Å
Cl ×4 at 0.9110 0.1783 0.5387; neighbours 3 Pb at 2.83–2.97 Å, 2 K at 3.17–3.96 Å
Cl ×4 at 0.9023 0.1574 0.9526; neighbours 3 Pb at 2.88–3.05 Å, 1 K at 3.15 Å
Cl ×4 at 0.2246 0.1903 0.2564; neighbours 3 Pb at 2.93–3.22 Å, 2 K at 3.08–3.16 Å
Volume 213.1 Å³ per formula unit, formation energy -1154 kJ/mol

---

Rb2P3Se6
Space group Pca2_1 (No. 29), 88 atoms in the conventional cell
Cell: a = 16.230 Å, b = 10.618 Å, c = 14.961 Å
Rb ×4 at 0.5275 0.7358 0.3032; neighbours 12 Se at 3.44–4.26 Å
Rb ×4 at 0.2771 0.7770 0.5442; neighbours 12 Se at 3.67–4.33 Å
Rb ×4 at 0.1622 0.2586 0.0193; neighbours 8 Se at 3.43–3.88 Å
Rb ×4 at 0.4097 0.7652 0.8432; neighbours 7 Se at 3.47–3.72 Å
P ×4 at 0.5362 0.4378 0.0605; neighbours 3 Se at 2.13–2.27 Å, 1 P at 2.25 Å
P ×4 at 0.3192 0.3016 0.1609; neighbours 1 P at 2.19 Å, 2 Se at 2.28–2.30 Å
P ×4 at 0.4368 0.2096 0.1919; neighbours 1 P at 2.19 Å, 2 Se at 2.28 Å
P ×4 at 0.0836 0.5454 0.5587; neighbours 3 Se at 2.13–2.27 Å, 1 P at 2.25 Å
P ×4 at 0.1597 0.9635 0.7955; neighbours 3 Se at 2.13–2.28 Å, 1 P at 2.25 Å
P ×4 at 0.7778 0.9259 0.8001; neighbours 3 Se at 2.14–2.28 Å, 1 P at 2.25 Å
Se ×4 at 0.4105 0.5354 0.4317; neighbours 1 P at 2.13 Å, 3 Rb at 3.43–3.76 Å
Se ×4 at 0.5505 0.2599 0.5707; neighbours 1 P at 2.14 Å, 4 Rb at 3.47–3.72 Å
Se ×4 at 0.3919 0.0117 0.1580; neighbours 2 P at 2.28 Å, 2 Rb at 4.08–4.26 Å
Se ×4 at 0.8611 0.4993 0.1947; neighbours 2 P at 2.27 Å, 2 Rb at 4.02–4.33 Å
Se ×4 at 0.9242 0.9859 0.3990; neighbours 1 P at 2.13 Å, 4 Rb at 3.46–4.09 Å
Se ×4 at 0.8244 0.9458 0.9331; neighbours 1 P at 2.14 Å, 4 Rb at 3.63–3.81 Å
Se ×4 at 0.1442 0.0275 0.1896; neighbours 1 P at 2.14 Å, 4 Rb at 3.55–3.72 Å
Se ×4 at 0.0059 0.2338 0.5527; neighbours 2 P at 2.27–2.29 Å, 2 Rb at 3.72–3.76 Å
Se ×4 at 0.2370 0.2794 0.8009; neighbours 2 P at 2.28–2.30 Å, 2 Rb at 3.49–3.83 Å
Se ×4 at 0.3013 0.7727 0.2851; neighbours 1 P at 2.13 Å, 4 Rb at 3.53–3.90 Å
Se ×4 at 0.1611 0.4862 0.4520; neighbours 1 P at 2.13 Å, 4 Rb at 3.57–3.90 Å
Se ×4 at 0.3912 0.5214 0.6760; neighbours 1 P at 2.14 Å, 4 Rb at 3.58–3.83 Å
Volume 322.3 Å³ per formula unit, formation energy -625 kJ/mol

---

Na2Y3TaP4S2O24
Space group P1 (No. 1), 108 atoms in the conventional cell
Cell: a = 8.857 Å, b = 8.873 Å, c = 23.174 Å, α = 89.40 °, β = 89.82 °, γ = 60.24 °
Na: neighbours 4 to 6 O at 2.31–2.97 Å
Y: neighbours 6 O at 2.12–2.38 Å
Ta: neighbours 6 O at 1.92–2.09 Å
P: neighbours 4 O at 1.49–1.59 Å
S: neighbours 4 O at 1.45–1.51 Å
O: neighbours 0 to 1 S at 1.45–1.51 Å, 0 to 1 Y at 2.12–2.38 Å, 0 to 1 P at 1.49–1.59 Å, 0 to 1 Na at 2.31–2.97 Å, 0 to 1 Ta at 1.92–2.09 Å
Volume 527.0 Å³ per formula unit, formation energy -9677 kJ/mol